# Lowest-energy products of mixtures of solids, 0 K (computed, from a machine-learned potential)

UTe3 + SrTe: no products of lower energy found

3 Tl2Te + 3 Pb -> 2 TlPb + Tl4PbTe3
Formation energies (eV): Tl2Te -0.76; Pb 0.00; TlPb -0.02; Tl4PbTe3 -2.38.
ΔE = 2×(-0.02) + 1×(-2.38) − 3×(-0.76) − 3×(0.00) = -0.14 ± 0.5 eV

RuF3 + BeF2: no products of lower energy found

ErCl3 + Th: no products of lower energy found